# Isostructural QUTe6, Q = La, Ce, Nd, Tm, Yb and Lu, Amm2 (No. 38) (calculated, ±4 kJ/mol per atom)

compound  a (Å)  b (Å)  c (Å)   volume per formula unit (Å³)  Q–Te distance (Å)  formation energy (kJ/mol)
LaUTe6    4.368  4.367  25.493  243.1                         3.25               -806
CeUTe6    4.357  4.357  25.361  240.7                         3.24               -794
NdUTe6    4.347  4.346  25.248  238.5                         3.22               -782
TmUTe6    4.318  4.315  24.956  232.5                         3.16               -728
YbUTe6    4.310  4.307  25.133  233.3                         3.18               -674
LuUTe6    4.311  4.307  24.924  231.4                         3.14               -703

* * *

# Isostructural RY3, R = Ce, Pr, Nd, Pm, Sm, Dy, Ho, Er, Tm and Lu, P6_3/mmc (No. 194) (±5 kJ/mol per atom)

- CeY3: a 7.309 Å, c 5.754 Å, R–Y distance 3.57 Å, formation energy 13 kJ/mol
- PrY3: a 7.316 Å, c 5.753 Å, R–Y distance 3.57 Å, formation energy 11 kJ/mol
- NdY3: a 7.306 Å, c 5.746 Å, R–Y distance 3.57 Å, formation energy 12 kJ/mol
- PmY3: a 7.298 Å, c 5.741 Å, R–Y distance 3.56 Å, formation energy 10 kJ/mol
- SmY3: a 7.286 Å, c 5.734 Å, R–Y distance 3.56 Å, formation energy 10 kJ/mol
- DyY3: a 7.251 Å, c 5.686 Å, R–Y distance 3.53 Å, formation energy 7 kJ/mol
- HoY3: a 7.247 Å, c 5.671 Å, R–Y distance 3.52 Å, formation energy 6 kJ/mol
- ErY3: a 7.240 Å, c 5.662 Å, R–Y distance 3.51 Å, formation energy 6 kJ/mol
- TmY3: a 7.235 Å, c 5.657 Å, R–Y distance 3.51 Å, formation energy 6 kJ/mol
- LuY3: a 7.227 Å, c 5.629 Å, R–Y distance 3.49 Å, formation energy 1 kJ/mol